## Mixtures of solids and their lowest-energy products at 0 K (computed, machine-learned potential)

SnTe + Bi2Te3 → SnBi2Te4   -0.04 ± 0.2 eV
3 GeCl4 + 4 Nd → 3 Ge + 4 NdCl3   -26.00 ± 0.4 eV

---

SnTe + Pt ⟶ PtSnTe
Formation energies (kcal/mol): SnTe -13.58; Pt 0.00; PtSnTe -39.12.
ΔE = 1×(-39.12) − 1×(-13.58) − 1×(0.00) ≈ -26 ± 3 kcal/mol

SbBr3 + LuBr3: no products of lower energy found

Nd2S3 + CaS: no products of lower energy found

TbN + Sr3N2: no products of lower energy found

Cs2Se + Ba ⟶ 2 Cs + BaSe
Formation energies (kcal/mol): Cs2Se -89; Ba 0; Cs 0; BaSe -110.
ΔE = 2×(0) + 1×(-110) − 1×(-89) − 1×(0) = -21 ± 4 kcal/mol

MoS2 + Al2S3: no products of lower energy found

LuCl3 + Pd: no products of lower energy found

AlN + YN: no products of lower energy found

---

## Crystal structures of Sn3Te (±7 meV/atom)

a) Cm, 112.8 Å³ per formula unit, energy above the lowest 0 meV/atom
   Sn: 4 Sn at 3.01–3.08 Å, 2 Te at 3.09–3.18 Å
   Sn: 5 Sn at 3.01–3.15 Å, 1 Te at 3.21 Å
   Sn: 3 Sn at 3.03–3.15 Å, 3 Te at 3.09–3.23 Å
   Te: 6 Sn at 3.09–3.23 Å

b) Pm-3m, 109.2 Å³ per formula unit, energy above the lowest 128 meV/atom
   Sn: 8 Sn at 3.38 Å, 4 Te at 3.38 Å
   Te: 12 Sn at 3.38 Å

---

## Median bond lengths in relaxed crystals

| bond | neighbours | average length, median (Å) | average length, middle 80% (Å) | crystals | example |
| --- | --- | --- | --- | --- | --- |
| Sn(II)–Te | 6 | 3.21 | 3.12–3.26 | 5 | Ga6SnTe10 |

---

## Relaxed crystal structure (±3 kJ/mol per atom)

### Mn2SnTe4
Space group Pnma (No. 62), 28 atoms in the conventional cell
Cell: a = 14.559 Å, b = 8.397 Å, c = 6.972 Å
Mn ×4 at 0.5000 0.0000 0.0000; neighbours 6 Te at 2.83–2.98 Å
Mn ×4 at 0.7332 0.2500 0.5025; neighbours 6 Te at 2.84–3.01 Å
Sn ×4 at 0.9131 0.2500 0.9165; neighbours 4 Te at 2.71–2.75 Å
Te ×8 at 0.8293 0.9983 0.7361; neighbours 1 Sn at 2.75 Å, 3 Mn at 2.94–3.01 Å
Te ×4 at 0.9081 0.2500 0.3054; neighbours 1 Sn at 2.71 Å, 3 Mn at 2.83–2.89 Å
Te ×4 at 0.0818 0.2500 0.7414; neighbours 1 Sn at 2.74 Å, 3 Mn at 2.84–2.94 Å
Volume 213.1 Å³ per formula unit, formation energy −270 kJ/mol

---

## Mixtures of solids and their lowest-energy products at 0 K

4 SnTe + 3 Sm → 4 Sn + Sm3Te4
Formation energies (kJ/mol): SnTe -56.8; Sm 0.0; Sn 0.0; Sm3Te4 -1194.0.
ΔE = 4×(0.0) + 1×(-1194.0) − 4×(-56.8) − 3×(0.0) ≈ -967 ± 40 kJ/mol

MoO2 + Nb2O5: no products of lower energy found

AsF3 + VF5 → AsF5 + VF3
Formation energies (kJ/mol): AsF3 -869; VF5 -1508; AsF5 -1276; VF3 -1222.
ΔE = 1×(-1276) + 1×(-1222) − 1×(-869) − 1×(-1508) = -121 ± 7 kJ/mol

CCl4 + WCl6: no products of lower energy found

OsO2 + V → Os + VO2
Formation energies (kJ/mol): OsO2 -285; V 0; Os 0; VO2 -722.
ΔE = 1×(0) + 1×(-722) − 1×(-285) − 1×(0) = -437 ± 8 kJ/mol

KI + Ce: no products of lower energy found